## Polymorphs of Zn7Sb2O12 (calculated, machine-learned potential, ±14 kJ/mol)

A) C2/c, 235.9 Å³ per formula unit, energy above the lowest 0.0 kJ/mol
   Zn: 4 to 6 O at 1.91–2.22 Å
   Sb: 6 O at 1.95–2.05 Å
   O: 2 to 4 Zn at 1.91–2.22 Å, 0 to 2 Sb at 1.95–2.05 Å

B) P-1, 236.4 Å³ per formula unit, energy above the lowest 12.7 kJ/mol
   Zn: 4 to 6 O at 1.91–2.30 Å
   Sb: 6 O at 1.94–2.08 Å
   O: 0 to 2 Sb at 1.94–2.08 Å, 2 to 4 Zn at 1.91–2.30 Å

* * *

## Polymorphs of ZnAl2Se4 (±5 kJ/mol)

1) Fd-3m, 145.5 Å³ per formula unit, relative energy 15.3 kJ/mol; a = 10.520 Å; origin choice 2
   Al (0.000, 0.750, 0.750): 6 Se at 2.54 Å
   Zn (0.125, 0.625, 0.125): 4 Se at 2.45 Å
   Se (0.259, 0.491, 0.991): 1 Zn at 2.45 Å, 3 Al at 2.54 Å

2) Pm, 165.5 Å³ per formula unit, relative energy 36.1 kJ/mol; a = 6.378 Å, b = 3.812 Å, c = 6.807 Å, β = 90.4 °
   Al (0.521, 0.500, 0.829): 4 Se at 2.31–2.46 Å
   Al (0.973, 0.500, 0.149): 4 Se at 2.29–2.50 Å
   Zn (0.511, 0.000, 0.348): 4 Se at 2.44–2.48 Å
   Se (0.893, 0.000, 0.352): 2 Al at 2.41 Å, 1 Zn at 2.44 Å
   Se (0.882, 0.500, 0.823): 2 Al at 2.29 Å
   Se (0.365, 0.500, 0.158): 2 Al at 2.46–2.50 Å, 2 Zn at 2.48 Å
   Se (0.356, 0.000, 0.674): 2 Al at 2.41 Å, 1 Zn at 2.44 Å

3) I-4, 164.4 Å³ per formula unit, relative energy 0.0 kJ/mol; a = 5.517 Å, c = 10.800 Å
   Al (0.000, 0.000, 0.500): 4 Se at 2.39 Å
   Al (0.000, 0.500, 0.250): 4 Se at 2.39 Å
   Zn (0.000, 0.500, 0.750): 4 Se at 2.46 Å
   Se (0.265, 0.254, 0.617): 2 Al at 2.39 Å, 1 Zn at 2.46 Å

* * *

## Polymorphs of ZnB2H8 (±7 meV/atom)

A) Pmc2_1, 89.6 Å³ per formula unit, relative energy 3 meV/atom; a = 4.236 Å, b = 5.226 Å, c = 8.095 Å
   Zn: 8 H at 1.84–2.23 Å, 4 B at 2.30–2.41 Å
   B: 4 H at 1.19–1.24 Å, 2 Zn at 2.30–2.41 Å
   H: 1 B at 1.19–1.24 Å, 0 to 2 Zn at 1.84–2.23 Å
B) I4_122, 141.1 Å³ per formula unit, relative energy 0 meV/atom; a = 6.745 Å, c = 12.407 Å
   Zn: 8 H at 1.84–2.16 Å, 4 B at 2.34 Å
   B: 4 H at 1.21–1.23 Å, 2 Zn at 2.34 Å
   H: 1 B at 1.21–1.23 Å, 1 Zn at 1.84–2.16 Å